Crystal structures (calculated, ±5 kJ/mol per atom)

Ho5Sb3
Space group P6_3/mcm (No. 193), 16 atoms in the conventional cell
Cell: a = 8.825 Å, c = 6.208 Å
Ho ×4; neighbours 8 Ho at 3.10–3.74 Å, 6 Sb at 3.14 Å
Ho ×6; neighbours 5 Sb at 3.01–3.36 Å, 10 Ho at 3.74–3.78 Å
Sb ×6; neighbours 9 Ho at 3.01–3.36 Å
Volume 209.4 Å³ per formula unit, formation energy -834 kJ/mol
Same arrangement of atoms: Pr5Sn3, Y5Ge3, Hf5Ge3, Fe5Si3

Ho3Sb
Space group I4/mmm (No. 139), 8 atoms in the conventional cell
Cell: a = 4.534 Å, c = 10.321 Å
Ho ×4; neighbours 12 Ho at 3.21–4.53 Å, 4 Sb at 3.43 Å
Ho ×2; neighbours 4 Sb at 3.21 Å, 12 Ho at 3.43–4.53 Å
Sb ×2; neighbours 12 Ho at 3.21–3.43 Å
Volume 106.1 Å³ per formula unit, formation energy -219 kJ/mol
Same arrangement of atoms: Ta3Pd, Nd3Au

HoSb3
Space group P6_3/mmc (No. 194), 8 atoms in the conventional cell
Cell: a = 6.449 Å, c = 5.763 Å
Ho ×2; neighbours 12 Sb at 3.23–3.38 Å, 6 Ho at 4.71 Å
Sb ×6; neighbours 2 Sb at 3.07 Å, 4 Ho at 3.23–3.38 Å
Volume 103.8 Å³ per formula unit, formation energy -186 kJ/mol

Ho4Sb3
Space group I-43d (No. 220), 28 atoms in the conventional cell
Cell: a = 9.050 Å
Ho ×16; neighbours 6 Sb at 3.04–3.23 Å, 11 Ho at 3.46–4.35 Å
Sb ×12; neighbours 8 Ho at 3.04–3.23 Å
Volume 185.3 Å³ per formula unit, formation energy -809 kJ/mol
Same arrangement of atoms: Y4Sb3, Pu4Sb3, Nd4Sb3, Gd4Sb3

HoSb2
Space group I4/mmm (No. 139), 6 atoms in the conventional cell
Cell: a = 3.953 Å, c = 9.828 Å
Ho ×2; neighbours 10 Sb at 3.18–3.40 Å, 4 Ho at 3.95 Å
Sb ×4; neighbours 1 Sb at 3.02 Å, 5 Ho at 3.18–3.40 Å
Volume 76.8 Å³ per formula unit, formation energy -221 kJ/mol
Same arrangement of atoms: TbSb2

HoSb
Space group Fm-3m (No. 225), 8 atoms in the conventional cell
Cell: a = 6.120 Å
Ho ×4; neighbours 6 Sb at 3.06 Å, 12 Ho at 4.33 Å
Sb ×4; neighbours 6 Ho at 3.06 Å
Volume 57.3 Å³ per formula unit, formation energy -263 kJ/mol
Same arrangement of atoms: WC, ErP, ScBi, KB